# Polymorphs of Mg6TiCd (computed, ±1.2 kcal/mol)

A) Amm2, 168.7 Å³ per formula unit, energy above the lowest 0.0 kcal/mol
   Mg: 8 Mg at 3.06–3.12 Å, 2 Cd at 3.12–3.21 Å, 2 Ti at 3.14–3.19 Å
   Mg: 8 Mg at 3.00–3.25 Å, 2 Ti at 3.05 Å, 2 Cd at 3.08 Å
   Mg: 2 Ti at 3.01 Å, 10 Mg at 3.08–3.25 Å
   Mg: 2 Cd at 3.04 Å, 10 Mg at 3.09–3.21 Å
   Ti: 10 Mg at 3.01–3.19 Å, 2 Cd at 3.10 Å
   Cd: 10 Mg at 3.04–3.21 Å, 2 Ti at 3.10 Å

B) Amm2, 169.6 Å³ per formula unit, energy above the lowest 0.5 kcal/mol
   Mg: 8 Mg at 3.07–3.19 Å, 2 Cd at 3.09 Å, 2 Ti at 3.13–3.18 Å
   Mg: 10 Mg at 3.06–3.19 Å, 2 Ti at 3.13 Å
   Mg: 8 Mg at 3.04–3.22 Å, 2 Cd at 3.05–3.26 Å, 2 Ti at 3.05 Å
   Mg: 10 Mg at 3.06–3.17 Å, 2 Cd at 3.13 Å
   Ti: 2 Cd at 3.00 Å, 10 Mg at 3.05–3.18 Å
   Cd: 2 Ti at 3.00 Å, 10 Mg at 3.05–3.26 Å

---

# Polymorphs of CdTiO3 (±3 kJ/mol)

A) Pna2_1, 54.3 Å³ per formula unit, relative energy 9.5 kJ/mol; a = 5.407 Å, b = 5.276 Å, c = 7.618 Å
   Ti (0.509, 0.499, 0.506): 6 O at 1.88–2.07 Å
   Cd (0.960, 0.510, 0.755): 6 O at 2.23–2.59 Å
   O (0.714, 0.796, 0.946): 2 Ti at 1.90–2.02 Å, 2 Cd at 2.25–2.48 Å
   O (0.693, 0.802, 0.543): 2 Ti at 1.90–2.02 Å, 2 Cd at 2.27–2.59 Å
   O (0.970, 0.907, 0.245): 2 Ti at 1.88–2.07 Å, 2 Cd at 2.23–2.39 Å

B) Amm2, 69.2 Å³ per formula unit, relative energy 55.9 kJ/mol; a = 3.562 Å, b = 3.817 Å, c = 10.175 Å
   Ti (0.500, 0.500, 0.128): 5 O at 1.76–1.95 Å
   Cd (0.000, 0.500, 0.433): 6 O at 2.24–2.39 Å
   O (0.500, 0.500, 0.301): 1 Ti at 1.76 Å, 2 Cd at 2.24 Å
   O (0.000, 0.500, 0.050): 2 Ti at 1.95 Å, 2 Cd at 2.25 Å
   O (0.500, 0.000, 0.090): 2 Ti at 1.95 Å, 2 Cd at 2.39 Å

C) Pmc2_1, 54.3 Å³ per formula unit, relative energy 9.5 kJ/mol; a = 7.578 Å, b = 5.290 Å, c = 5.416 Å
   Ti (0.249, 0.755, 0.514): 6 O at 1.88–2.05 Å
   Cd (0.500, 0.754, 0.963): 6 O at 2.21–2.62 Å
   Cd (0.000, 0.262, 0.545): 6 O at 2.26–2.54 Å
   O (0.202, 0.448, 0.292): 2 Ti at 1.88–2.05 Å, 2 Cd at 2.28–2.54 Å
   O (0.299, 0.950, 0.197): 2 Ti at 1.88–2.04 Å, 2 Cd at 2.24–2.62 Å
   O (0.000, 0.843, 0.464): 2 Ti at 1.96 Å, 2 Cd at 2.26–2.34 Å
   O (0.500, 0.340, 0.024): 2 Ti at 1.97 Å, 2 Cd at 2.21–2.43 Å

D) R-3, 58.2 Å³ per formula unit, relative energy 0.0 kJ/mol; a = 5.225 Å, c = 14.767 Å
   Ti (0.000, 0.000, 0.150): 6 O at 1.88–2.07 Å
   Cd (0.333, 0.667, 0.031): 6 O at 2.20–2.40 Å
   O (0.321, 0.277, 0.241): 2 Ti at 1.88–2.07 Å, 2 Cd at 2.20–2.40 Å

---

# Crystal structures (±0.03 eV per atom)

### CdTi2O6
Space group P2_1 (No. 4), 18 atoms in the conventional cell
Cell: a = 5.887 Å, b = 5.975 Å, c = 6.380 Å, β = 94.75 °
Ti ×2 at 0.5065 0.3519 0.1616
Ti ×2 at 0.0459 0.2815 0.4733
Cd ×2 at 0.4097 0.8450 0.3366
O ×2 at 0.9787 0.5004 0.7203
O ×2 at 0.8527 0.0900 0.6117
O ×2 at 0.8127 0.8719 0.2540
O ×2 at 0.7632 0.3916 0.3056
O ×2 at 0.4551 0.6428 0.0452
O ×2 at 0.3599 0.2109 0.3750
Volume 111.8 Å³ per formula unit, formation energy -19.89 eV per formula unit

### CdTiO3
Space group P1 (No. 1), 10 atoms in the conventional cell
Cell: a = 2.964 Å, b = 5.115 Å, c = 10.724 Å, α = 96.20 °, β = 97.06 °, γ = 90.00 °
Ti ×1 at 0.0378 0.8399 0.9219
Ti ×1 at 0.5398 0.3400 0.9264
Cd ×1 at 0.8907 0.0981 0.5904
Cd ×1 at 0.3901 0.5977 0.5897
O ×1 at 0.5778 0.0259 0.0127
O ×1 at 0.9952 0.1527 0.8263
O ×1 at 0.4949 0.6493 0.8256
O ×1 at 0.0785 0.5268 0.0137
O ×1 at 0.7049 0.7331 0.2650
O ×1 at 0.7903 0.9656 0.2878
Volume 80.2 Å³ per formula unit, formation energy -9.16 eV per formula unit

---

# Polymorphs of NaCdVO4 (±5 kJ/mol)

1) Cmcm, 92.7 Å³ per formula unit, relative energy 0.0 kJ/mol; a = 5.792 Å, b = 9.139 Å, c = 7.005 Å
   Na (0.500, 0.181, 0.750): 6 O at 2.25–2.98 Å
   V (0.500, 0.149, 0.250): 4 O at 1.68–1.75 Å
   Cd (0.500, 0.500, 0.000): 6 O at 2.25–2.32 Å
   O (0.744, 0.964, 0.750): 1 V at 1.75 Å, 2 Cd at 2.32 Å, 2 Na at 2.44–2.98 Å
   O (0.500, 0.257, 0.056): 1 V at 1.68 Å, 1 Na at 2.25 Å, 1 Cd at 2.25 Å

2) Cmcm, 94.4 Å³ per formula unit, relative energy 43.8 kJ/mol; a = 6.026 Å, b = 9.290 Å, c = 6.749 Å
   Na (0.000, 0.000, 0.000): 6 O at 2.34–2.37 Å
   V (0.000, 0.641, 0.750): 4 O at 1.71 Å
   Cd (0.000, 0.324, 0.750): 4 O at 2.11–2.34 Å
   O (0.274, 0.970, 0.250): 1 V at 1.71 Å, 1 Cd at 2.34 Å, 2 Na at 2.37 Å
   O (0.000, 0.250, 0.455): 1 V at 1.72 Å, 1 Cd at 2.11 Å, 1 Na at 2.34 Å

---

# Polymorphs of V3Cd (±0.6 kcal/mol)

a) Pm-3n, 60.7 Å³ per formula unit, relative energy 5.0 kcal/mol
   V: 10 V at 2.48–3.03 Å, 4 Cd at 2.77 Å
   Cd: 12 V at 2.77 Å
b) Cmcm, 61.1 Å³ per formula unit, relative energy 0.0 kcal/mol
   V: 10 V at 2.56–3.55 Å, 4 Cd at 2.71–2.80 Å
   V: 10 V at 2.56–3.13 Å, 4 Cd at 3.11–3.15 Å
   Cd: 12 V at 2.71–3.15 Å, 2 Cd at 3.11 Å
c) Pm-3m, 61.0 Å³ per formula unit, relative energy 6.1 kcal/mol
   V: 8 V at 2.78 Å, 4 Cd at 2.78 Å
   Cd: 12 V at 2.78 Å

---

# Polymorphs of Mg14VCd (±2 kcal/mol)

1) P-6m2, 347.2 Å³ per formula unit, energy above the lowest 0.2 kcal/mol
   Mg: 10 to 12 Mg at 3.07–3.22 Å, 0 to 2 V at 3.06–3.15 Å, 0 to 2 Cd at 3.12–3.15 Å
   V: 12 Mg at 3.06–3.15 Å
   Cd: 12 Mg at 3.12–3.15 Å
2) Amm2, 347.2 Å³ per formula unit, energy above the lowest 0.0 kcal/mol
   Mg: 8 to 12 Mg at 3.06–3.21 Å, 0 to 2 V at 3.02–3.18 Å, 0 to 2 Cd at 3.04–3.16 Å
   V: 10 Mg at 3.02–3.18 Å, 2 Cd at 3.15 Å
   Cd: 10 Mg at 3.04–3.16 Å, 2 V at 3.15 Å

---

# Polymorphs of Cd2VN3 (±4 kJ/mol)

a) P2_1/c, 80.7 Å³ per formula unit, relative energy 49.9 kJ/mol; a = 5.700 Å, b = 10.665 Å, c = 5.856 Å, β = 114.9 °
   V (0.534, 0.834, 0.811): 4 N at 1.76–1.85 Å
   Cd (0.111, 0.652, 0.515): 4 N at 2.25–2.44 Å
   Cd (0.749, 0.562, 0.936): 5 N at 2.22–2.60 Å
   N (0.712, 0.968, 0.805): 1 V at 1.76 Å, 4 Cd at 2.25–2.60 Å
   N (0.184, 0.855, 0.653): 1 V at 1.83 Å, 4 Cd at 2.29–2.43 Å
   N (0.624, 0.790, 0.143): 2 V at 1.85 Å, 1 Cd at 2.22 Å
b) Cmc2_1, 84.0 Å³ per formula unit, relative energy 0.0 kJ/mol; a = 10.224 Å, b = 5.972 Å, c = 5.500 Å
   V (0.000, 0.341, 0.461): 4 N at 1.77–1.89 Å
   Cd (0.162, 0.172, 0.966): 4 N at 2.22–2.27 Å
   N (0.142, 0.189, 0.376): 1 V at 1.77 Å, 3 Cd at 2.22–2.27 Å
   N (0.000, 0.383, 0.801): 2 V at 1.87–1.89 Å, 2 Cd at 2.27 Å

---

# Polymorphs of MgCdV2O6 (±7 meV/atom)

A) Cm, 112.3 Å³ per formula unit, energy above the lowest 50 meV/atom
   Mg: 6 O at 1.96–2.28 Å
   V: 6 O at 1.67–2.21 Å
   Cd: 6 O at 2.12–2.50 Å
   O: 0 to 2 Mg at 1.96–2.28 Å, 1 to 3 V at 1.67–2.21 Å, 0 to 2 Cd at 2.12–2.50 Å
B) Cm, 140.1 Å³ per formula unit, energy above the lowest 3 meV/atom
   Mg: 5 O at 1.98–2.22 Å
   V: 5 O at 1.63–2.01 Å
   Cd: 6 O at 2.17–2.49 Å
   O: 1 to 3 V at 1.63–2.01 Å, 0 to 2 Cd at 2.17–2.49 Å, 0 to 2 Mg at 1.98–2.22 Å
C) C2/m, 120.8 Å³ per formula unit, energy above the lowest 0 meV/atom
   Mg: 6 O at 1.99–2.21 Å
   V: 5 O at 1.65–1.98 Å
   Cd: 6 O at 2.13–2.44 Å
   O: 1 to 3 V at 1.65–1.98 Å, 0 to 2 Cd at 2.13–2.44 Å, 0 to 2 Mg at 1.99–2.21 Å
D) Cm, 135.8 Å³ per formula unit, energy above the lowest 28 meV/atom
   Mg: 5 O at 1.98–2.06 Å
   V: 5 O at 1.65–2.01 Å
   Cd: 5 O at 2.15–2.48 Å
   O: 1 to 3 V at 1.65–2.01 Å, 0 to 2 Cd at 2.15–2.48 Å, 0 to 2 Mg at 1.98–2.06 Å

---

# Polymorphs of CdV3O7 (±1.7 kcal/mol)

a) Pnma, 139.1 Å³ per formula unit, energy above the lowest 0.0 kcal/mol; a = 10.262 Å, b = 10.288 Å, c = 5.269 Å
   V (0.685, 0.522, 0.217): 5 O at 1.62–1.97 Å
   V (0.712, 0.750, 0.709): 5 O at 1.62–1.97 Å
   Cd (0.914, 0.750, 0.198): 7 O at 2.23–2.51 Å
   O (0.780, 0.620, 0.474): 3 V at 1.95–1.97 Å, 1 Cd at 2.41 Å
   O (0.776, 0.620, 0.953): 3 V at 1.95–1.97 Å, 1 Cd at 2.34 Å
   O (0.536, 0.573, 0.234): 1 V at 1.62 Å, 1 Cd at 2.23 Å
   O (0.554, 0.750, 0.692): 1 V at 1.62 Å, 1 Cd at 2.51 Å
b) Pmmn, 150.2 Å³ per formula unit, energy above the lowest 15.8 kcal/mol; a = 5.367 Å, b = 10.146 Å, c = 5.517 Å; origin choice 2
   V (0.250, 0.750, 0.833): 5 O at 1.61–1.95 Å, 2 V at 2.86 Å
   V (0.250, 0.470, 0.891): 5 O at 1.62–1.96 Å, 1 V at 2.86 Å
   Cd (0.750, 0.750, 0.650): 6 O at 2.19–2.42 Å
   O (0.250, 0.750, 0.541): 1 V at 1.61 Å
   O (0.250, 0.407, 0.622): 1 V at 1.62 Å, 1 Cd at 2.19 Å
   O (0.994, 0.386, 0.089): 3 V at 1.95 Å, 1 Cd at 2.42 Å

---

# Polymorphs of CdV2P2O10 (±7 meV/atom)

a) P2_1/c, 175.3 Å³ per formula unit, energy above the lowest 4 meV/atom; a = 5.166 Å, b = 7.925 Å, c = 17.149 Å, β = 92.8 °
   V: 6 O at 1.61–2.29 Å
   Cd: 5 O at 2.19–2.53 Å
   P: 4 O at 1.51–1.56 Å
   O: 0 to 1 P at 1.51–1.56 Å, 1 to 2 V at 1.61–2.29 Å, 0 to 1 Cd at 2.19–2.53 Å

b) Fdd2, 162.1 Å³ per formula unit, energy above the lowest 0 meV/atom; a = 11.519 Å, b = 15.812 Å, c = 7.120 Å
   V: 6 O at 1.61–2.07 Å
   Cd: 4 O at 2.31–2.34 Å
   P: 4 O at 1.52–1.55 Å
   O: 0 to 1 P at 1.52–1.55 Å, 1 to 2 V at 1.61–2.07 Å, 0 to 1 Cd at 2.31–2.34 Å